## Crystal structure (calculated, ±0.03 eV per atom)

### Cu3AlO6
Space group P1 (No. 1), 20 atoms in the conventional cell
Cell: a = 3.426 Å, b = 7.965 Å, c = 8.579 Å, α = 79.37 °, β = 79.11 °, γ = 79.74 °
Al ×1 at 0.6574 0.0232 0.1564; neighbours 5 O at 1.77–1.99 Å
Al ×1 at 0.0756 0.5485 0.8760; neighbours 5 O at 1.80–2.13 Å
Cu ×1 at 0.7103 0.6040 0.5831; neighbours 5 O at 1.82–2.45 Å
Cu ×1 at 0.1911 0.7424 0.3367; neighbours 4 O at 1.78–1.82 Å
Cu ×1 at 0.4508 0.8511 0.8313; neighbours 5 O at 1.92–2.33 Å
Cu ×1 at 0.7928 0.2061 0.7263; neighbours 5 O at 1.88–2.22 Å
Cu ×1 at 0.4562 0.1578 0.4752; neighbours 4 O at 1.80–1.86 Å
Cu ×1 at 0.5422 0.4147 0.1231; neighbours 4 O at 1.81–1.91 Å
O ×1 at 0.8567 0.4368 0.7494; neighbours 2 Cu at 1.84–1.94 Å, 1 Al at 1.85 Å
O ×1 at 0.4201 0.0704 0.6928; neighbours 4 Cu at 1.86–2.22 Å
O ×1 at 0.0833 0.3946 0.0575; neighbours 1 Al at 1.80 Å, 2 Cu at 1.81 Å
O ×1 at 0.6506 0.7722 0.3957; neighbours 3 Cu at 1.81–1.91 Å
O ×1 at 0.1712 0.9450 0.1985; neighbours 1 Cu at 1.82 Å, 2 Al at 1.83 Å
O ×1 at 0.7881 0.9278 0.9509; neighbours 1 O at 1.50 Å, 2 Cu at 1.92–2.33 Å, 1 Al at 1.99 Å
O ×1 at 0.9175 0.2187 0.5014; neighbours 3 Cu at 1.80–1.88 Å
O ×1 at 0.5462 0.2052 0.2571; neighbours 1 Al at 1.77 Å, 2 Cu at 1.82–1.84 Å
O ×1 at 0.7189 0.1198 0.9471; neighbours 1 O at 1.50 Å, 1 Al at 1.81 Å, 1 Cu at 1.88 Å
O ×1 at 0.2509 0.7112 0.7126; neighbours 1 Al at 1.81 Å, 2 Cu at 1.91 Å
O ×1 at 0.1837 0.5349 0.4580; neighbours 3 Cu at 1.78–2.45 Å
O ×1 at 0.5366 0.6237 0.9711; neighbours 2 Al at 1.91–2.13 Å, 2 Cu at 1.91–1.99 Å
Volume 111.7 Å³ per formula unit, formation energy -10.53 eV per formula unit

## Crystal structures (±1.2 kcal/mol per atom)

Dy11Ni4In9
Space group Cmmm (No. 65), 48 atoms in the conventional cell
Cell: a = 14.302 Å, b = 21.465 Å, c = 3.576 Å
Dy ×8; neighbours 2 Ni at 2.74 Å, 6 In at 3.11–3.37 Å, 6 Dy at 3.43–3.77 Å
Dy ×4; neighbours 8 In at 3.23–3.37 Å, 6 Dy at 3.41–4.61 Å
Dy ×4; neighbours 4 Ni at 2.86 Å, 6 In at 3.24–3.32 Å, 7 Dy at 3.58–4.61 Å
Dy ×4; neighbours 4 Ni at 2.86 Å, 6 In at 3.23–3.30 Å, 7 Dy at 3.58–4.46 Å
Dy ×2; neighbours 8 In at 3.17 Å, 6 Dy at 3.41–4.46 Å
In ×8; neighbours 1 In at 2.97 Å, 1 Ni at 2.97 Å, 8 Dy at 3.14–3.37 Å
In ×8; neighbours 1 Ni at 2.92 Å, 1 In at 3.02 Å, 8 Dy at 3.11–3.37 Å
In ×2; neighbours 4 Ni at 3.08 Å, 8 Dy at 3.23 Å
Ni ×8; neighbours 6 Dy at 2.74–2.86 Å, 3 In at 2.92–3.08 Å
Volume 548.9 Å³ per formula unit, formation energy −350 kcal/mol

HfZn2
Space group P6_3/mmc (No. 194), 24 atoms in the conventional cell
Cell: a = 5.180 Å, c = 16.831 Å
Hf ×4; neighbours 12 Zn at 3.02–3.05 Å, 4 Hf at 3.11–3.18 Å
Hf ×4; neighbours 12 Zn at 3.03 Å, 4 Hf at 3.14–3.18 Å
Zn ×4; neighbours 6 Zn at 2.58–2.61 Å, 6 Hf at 3.03–3.05 Å
Zn ×6; neighbours 6 Zn at 2.59–2.61 Å, 6 Hf at 3.02 Å
Zn ×6; neighbours 6 Zn at 2.50–2.68 Å, 6 Hf at 3.02 Å
Volume 48.9 Å³ per formula unit, formation energy −16 kcal/mol

RbK2TmV2O8
Space group P-3m1 (No. 164), 14 atoms in the conventional cell
Cell: a = 5.888 Å, c = 7.566 Å
K ×2; neighbours 10 O at 2.59–3.16 Å
Rb ×1; neighbours 12 O at 3.04–3.41 Å
Tm ×1; neighbours 6 O at 2.21 Å
V ×2; neighbours 4 O at 1.65–1.74 Å
O ×2; neighbours 1 V at 1.65 Å, 1 K at 2.59 Å, 3 Rb at 3.41 Å
O ×6; neighbours 1 V at 1.74 Å, 1 Tm at 2.21 Å, 3 K at 2.95–3.16 Å, 1 Rb at 3.04 Å
Volume 227.2 Å³ per formula unit, formation energy −889 kcal/mol